Crystal structures (computed, ±1.2 kcal/mol per atom)

### Ti4Co4Ge7
Space group I4/mmm (No. 139), 60 atoms in the conventional cell
Cell: a = 12.807 Å, c = 5.071 Å
Ti ×8; neighbours 7 Ge at 2.58–2.92 Å, 4 Co at 3.02 Å, 6 Ti at 3.16–3.49 Å
Ti ×8; neighbours 7 Ge at 2.59–2.80 Å, 4 Co at 3.07 Å, 6 Ti at 3.16–3.47 Å
Co ×16; neighbours 6 Ge at 2.37–2.45 Å, 2 Co at 2.54 Å, 4 Ti at 3.02–3.07 Å
Ge ×8; neighbours 4 Co at 2.37 Å, 5 Ti at 2.59–2.92 Å
Ge ×8; neighbours 4 Co at 2.45 Å, 4 Ti at 2.58–2.80 Å
Ge ×8; neighbours 4 Co at 2.41 Å, 1 Ge at 2.47 Å, 1 Ti at 2.72 Å
Ge ×4; neighbours 2 Ge at 2.53 Å, 8 Ti at 2.76–2.78 Å
Volume 207.9 Å³ per formula unit, formation energy −187 kcal/mol
Same arrangement of atoms: Nb4Fe4Si7, Nb4Ni4Si7, Hf4Co4Si7, Sc4Co4Ge7

### V3P2O8
Space group P2_1/c (No. 14), 52 atoms in the conventional cell
Cell: a = 8.029 Å, b = 9.587 Å, c = 8.027 Å, β = 106.37 °
V ×4; neighbours 6 O at 2.07–2.24 Å
V ×4; neighbours 5 O at 2.07–2.24 Å
V ×4; neighbours 5 O at 2.07–2.14 Å
P ×4; neighbours 4 O at 1.53–1.55 Å
P ×4; neighbours 4 O at 1.53–1.55 Å
O ×4; neighbours 1 P at 1.54 Å, 2 V at 2.07 Å
O ×4; neighbours 1 P at 1.54 Å, 2 V at 2.11–2.13 Å
O ×4; neighbours 1 P at 1.53 Å, 2 V at 2.09–2.24 Å
O ×4; neighbours 1 P at 1.53 Å, 2 V at 2.12–2.24 Å
O ×4; neighbours 1 P at 1.53 Å, 2 V at 2.10 Å
O ×4; neighbours 1 P at 1.55 Å, 2 V at 2.09–2.24 Å
O ×4; neighbours 1 P at 1.55 Å, 2 V at 2.14–2.21 Å
O ×4; neighbours 1 P at 1.53 Å, 2 V at 2.07 Å
Volume 148.2 Å³ per formula unit, formation energy −714 kcal/mol

### CePtAl3
Space group I-4m2 (No. 119), 10 atoms in the conventional cell
Cell: a = 4.129 Å, c = 11.038 Å
Ce ×2; neighbours 12 Al at 3.18–3.45 Å, 4 Pt at 3.45 Å, 4 Ce at 4.13 Å
Al ×4; neighbours 3 Al at 2.54 Å, 2 Pt at 2.54 Å, 4 Ce at 3.18 Å
Al ×2; neighbours 4 Al at 2.54 Å, 4 Pt at 2.92 Å, 4 Ce at 3.45 Å
Pt ×2; neighbours 8 Al at 2.54–2.92 Å, 4 Ce at 3.45 Å
Volume 94.1 Å³ per formula unit, formation energy −90 kcal/mol
Same arrangement of atoms: UNiGa3, MgEuGa3, NdCuGa3, SmAgGa3

### CH5N3
Space group Pbca (No. 61), 144 atoms in the conventional cell
Cell: a = 8.416 Å, b = 8.945 Å, c = 15.893 Å
H ×8; neighbours 1 N at 1.02 Å
H ×8; neighbours 1 N at 1.02 Å
H ×8; neighbours 1 N at 1.01 Å
H ×8; neighbours 1 N at 1.02 Å
H ×8; neighbours 1 N at 1.01 Å
H ×8; neighbours 1 N at 1.02 Å
H ×8; neighbours 1 N at 1.02 Å
H ×8; neighbours 1 N at 1.02 Å
H ×8; neighbours 1 N at 1.01 Å
H ×8; neighbours 1 N at 1.02 Å
C ×8; neighbours 3 N at 1.30–1.37 Å
C ×8; neighbours 3 N at 1.30–1.38 Å
N ×8; neighbours 1 H at 1.02 Å, 1 C at 1.30 Å
N ×8; neighbours 2 H at 1.01 Å, 1 C at 1.37 Å
N ×8; neighbours 2 H at 1.01 Å, 1 C at 1.36 Å
N ×8; neighbours 1 H at 1.02 Å, 1 C at 1.30 Å
N ×8; neighbours 2 H at 1.02 Å, 1 C at 1.36 Å
N ×8; neighbours 2 H at 1.01 Å, 1 C at 1.38 Å
Volume 74.8 Å³ per formula unit, formation energy −37 kcal/mol

### Li3MnVP3O12
Space group Ia-3 (No. 206), 160 atoms in the conventional cell
Cell: a = 11.646 Å
Li ×24; neighbours 8 O at 2.25–2.44 Å
Mn ×8; neighbours 6 O at 2.08 Å
V ×8; neighbours 6 O at 1.94 Å
P ×24; neighbours 4 O at 1.51–1.57 Å
O ×48; neighbours 1 P at 1.51 Å, 1 Mn at 2.08 Å, 2 Li at 2.34–2.41 Å
O ×48; neighbours 1 P at 1.57 Å, 1 V at 1.94 Å, 2 Li at 2.25–2.44 Å
Volume 197.5 Å³ per formula unit, formation energy −1159 kcal/mol
Same arrangement of atoms: Ca3ScFeSi3O12, Ca3AlFeSi3O12

### C6H12N10O6S
Space group P2_1/c (No. 14), 140 atoms in the conventional cell
Cell: a = 6.841 Å, b = 20.202 Å, c = 10.798 Å, β = 120.81 °
H ×4; neighbours 1 N at 1.02 Å
H ×4; neighbours 1 N at 1.02 Å
H ×4; neighbours 1 N at 1.02 Å
H ×4; neighbours 1 N at 1.02 Å
H ×4; neighbours 1 N at 1.02 Å
H ×4; neighbours 1 N at 1.03 Å
H ×4; neighbours 1 N at 1.04 Å
H ×4; neighbours 1 N at 1.04 Å
H ×4; neighbours 1 O at 0.97 Å
H ×4; neighbours 1 O at 0.97 Å
H ×4; neighbours 1 O at 0.98 Å
H ×4; neighbours 1 O at 0.97 Å
C ×4; neighbours 3 N at 1.30–1.38 Å
C ×4; neighbours 3 N at 1.31–1.41 Å
C ×4; neighbours 3 N at 1.29–1.38 Å
C ×4; neighbours 3 N at 1.31–1.36 Å
C ×4; neighbours 3 N at 1.31–1.37 Å
C ×4; neighbours 3 N at 1.31–1.36 Å
S ×4; neighbours 4 O at 1.47 Å
N ×4; neighbours 3 C at 1.38–1.41 Å
N ×4; neighbours 1 H at 1.04 Å, 2 C at 1.34–1.36 Å
N ×4; neighbours 2 C at 1.31–1.34 Å
N ×4; neighbours 2 C at 1.33 Å
N ×4; neighbours 1 H at 1.04 Å, 2 C at 1.34–1.37 Å
N ×4; neighbours 2 C at 1.29–1.36 Å
N ×4; neighbours 2 C at 1.30–1.36 Å
N ×4; neighbours 2 H at 1.02 Å, 1 C at 1.31 Å
N ×4; neighbours 2 H at 1.02 Å, 1 C at 1.31 Å
N ×4; neighbours 2 H at 1.02 Å, 1 C at 1.31 Å
O ×4; neighbours 1 S at 1.48 Å
O ×4; neighbours 1 S at 1.48 Å
O ×4; neighbours 1 S at 1.47 Å
O ×4; neighbours 1 S at 1.48 Å
O ×4; neighbours 2 H at 0.97 Å
O ×4; neighbours 2 H at 0.97 Å
Volume 320.4 Å³ per formula unit, formation energy −390 kcal/mol